## Bond lengths by coordination number (computed)

| bond | neighbours | average length, median (Å) | average length, middle 80% (Å) | crystals | example |
| --- | --- | --- | --- | --- | --- |
| In–Te | 4 | 2.79 | 2.78–2.80 | 52 | Hg5In2Te8 |
| In–Te | 6 | 3.09 | 2.97–3.47 | 16 | InSiTe3 |

* * *

bond      neighbours  average length, median (Å)  average length, middle 80% (Å)  crystals  example
Ag(II)–O  4           2.09                        2.01–2.16                       13        AgSrO2

* * *

bond: La–O, La–O, La–O, La–O, La–O, La–O, La–O, La–O, La–O
neighbours: 4, 5, 6, 7, 8, 9, 10, 11, 12
average length, median (Å): 2.29, 2.41, 2.38, 2.49, 2.52, 2.57, 2.64, 2.71, 2.71
average length, middle 80% (Å): 2.23–2.37, 2.34–2.60, 2.33–2.46, 2.45–2.53, 2.48–2.58, 2.54–2.62, 2.59–2.68, 2.63–2.76, 2.66–2.85
crystals: 9, 12, 292, 172, 382, 181, 29, 4, 343
example: Na5LaO4, Mg3LaO4, Na3LaTi3P6O24, Na14La8Si7S5O48, La2Sn2O7, NaLaTiO4, La4Os6O19, La2S3O21, Sr4Co3LaFe2O15

* * *

| bond | neighbours | average length, median (Å) | average length, middle 80% (Å) | crystals | example |
| --- | --- | --- | --- | --- | --- |
| Ti(IV)–O | 4 | 1.82 | 1.80–1.84 | 40 | Li2Ti2O5 |
| Ti(IV)–O | 5 | 1.87 | 1.85–1.92 | 20 | Na5La2Ti2SiP5O24 |
| Ti(IV)–O | 6 | 1.95 | 1.92–1.98 | 416 | Na4CaTiSiP2O12 |